## Lowest-energy products of mixtures of solids, 0 K (calculated, machine-learned potential)

NH3 + PmN: no products of lower energy found
CrI3 + IrI3: no products of lower energy found
MnF4 + 2 Mg -> Mn + 2 MgF2   −11.88 ± 0.14 eV

---

2 YbF3 + Be → BeF2 + 2 YbF2
Formation energies (eV): YbF3 -16.9705; Be 0.0000; BeF2 -10.7277; YbF2 -11.8490.
ΔE = 1×(-10.7277) + 2×(-11.8490) − 2×(-16.9705) − 1×(0.0000) ≈ -0.48 ± 0.18 eV

MoF6 + NbF5: no products of lower energy found

3 As2S3 + 3 Eu2S3 → 2 AsS + 2 Eu3As2S8
Formation energies (eV): As2S3 -0.914; Eu2S3 -10.059; AsS -0.345; Eu3As2S8 -16.414.
ΔE = 2×(-0.345) + 2×(-16.414) − 3×(-0.914) − 3×(-10.059) ≈ -0.60 ± 0.7 eV

MnF4 + PuF4: no products of lower energy found

---

Rb2S + Pd: no products of lower energy found
AcI3 + SbI3: no products of lower energy found
RuO2 + Np ⟶ Ru + NpO2   -754 ± 8 kJ/mol
CoF3 + Ce ⟶ Co + CeF3   -923 ± 10 kJ/mol
RhF3 + CF4: no products of lower energy found
2 BBr3 + 3 Ni ⟶ 2 B + 3 NiBr2   -150 ± 20 kJ/mol
Sc2O3 + Sb2O3: no products of lower energy found
La2Se3 + WSe2: no products of lower energy found